Median bond lengths in relaxed crystals (computed)

bond       neighbours  average length, median (Å)  average length, middle 80% (Å)  crystals  example
V(III)–F   6           1.93                        1.92–1.95                       111       LiVF4
Nb(III)–F  6           2.09                        2.08–2.10                       23        Cs2LiNbF6
Ta(III)–F  6           2.07                        1.90–2.10                       22        Na2AgTaF6

Relaxed crystal structures (±0.05 eV per atom)

V4O5F7
Space group P1 (No. 1), 16 atoms in the conventional cell
Cell: a = 5.064 Å, b = 5.253 Å, c = 8.894 Å, α = 106.33 °, β = 90.23 °, γ = 118.63 °
V ×1 at 0.2228 0.7335 0.6213; neighbours 3 O at 1.63–1.99 Å, 3 F at 1.92–1.99 Å
V ×1 at 0.4920 0.2722 0.3752; neighbours 3 O at 1.62–1.99 Å, 3 F at 1.88–2.03 Å
V ×1 at 0.7807 0.7893 0.1183; neighbours 2 O at 1.64 Å, 4 F at 1.89–2.08 Å
V ×1 at 0.0150 0.2326 0.8745; neighbours 2 O at 1.63–1.98 Å, 4 F at 1.90–2.04 Å
O ×1 at 0.1513 0.0102 0.7952; neighbours 2 V at 1.63–1.97 Å
O ×1 at 0.1401 0.9916 0.2018; neighbours 2 V at 1.64–1.98 Å
O ×1 at 0.8698 0.4973 0.5363; neighbours 2 V at 1.63–1.99 Å
O ×1 at 0.7647 0.9769 0.0015; neighbours 2 V at 1.65–1.98 Å
O ×1 at 0.3724 0.5049 0.4612; neighbours 2 V at 1.62–1.99 Å
F ×1 at 0.6494 0.9765 0.2929; neighbours 2 V at 1.90–2.03 Å
F ×1 at 0.6648 0.0204 0.7074; neighbours 2 V at 1.94–1.99 Å
F ×1 at 0.2372 0.5293 0.7665; neighbours 2 V at 1.92–1.95 Å
F ×1 at 0.2908 0.0011 0.4984; neighbours 2 V at 1.92–1.94 Å
F ×1 at 0.8141 0.4900 0.9552; neighbours 2 V at 1.89–2.04 Å
F ×1 at 0.7154 0.4786 0.2371; neighbours 2 V at 1.88–2.08 Å
F ×1 at 0.3196 0.4955 0.0573; neighbours 2 V at 1.90–2.05 Å
Volume 196.6 Å³ per formula unit, formation energy -44.18 eV per formula unit

Li2MnV3O8
Space group Cc (No. 9), 56 atoms in the conventional cell
Cell: a = 10.293 Å, b = 5.853 Å, c = 10.094 Å, β = 108.94 °
Li ×4 at 0.4345 0.2571 0.5640; neighbours 4 O at 1.97–1.98 Å
Li ×4 at 0.5056 0.7576 0.7491; neighbours 6 O at 2.00–2.14 Å
Mn ×4 at 0.5630 0.2609 0.9381; neighbours 4 O at 2.00–2.02 Å
V ×4 at 0.2515 0.0209 0.7383; neighbours 6 O at 1.74–2.12 Å
V ×4 at 0.2516 0.5304 0.7579; neighbours 6 O at 1.73–2.05 Å, 1 V at 2.84 Å
V ×4 at 0.7464 0.2370 0.5016; neighbours 6 O at 1.77–2.10 Å, 1 V at 2.84 Å
O ×4 at 0.6372 0.2635 0.6295; neighbours 3 V at 1.97–2.01 Å, 1 Li at 1.97 Å
O ×4 at 0.3555 0.2643 0.8666; neighbours 3 V at 1.99–2.03 Å, 1 Mn at 2.02 Å
O ×4 at 0.3580 0.7395 0.8572; neighbours 2 V at 1.73–2.12 Å, 2 Li at 1.98–2.14 Å
O ×4 at 0.3583 0.9948 0.6360; neighbours 2 V at 1.74–2.10 Å, 2 Li at 1.97–2.10 Å
O ×4 at 0.3567 0.4610 0.1172; neighbours 2 V at 1.77–2.05 Å, 2 Li at 1.98–2.11 Å
O ×4 at 0.6367 0.9820 0.8730; neighbours 2 V at 1.91–1.93 Å, 1 Mn at 2.00 Å, 1 Li at 2.00 Å
O ×4 at 0.6515 0.4736 0.3757; neighbours 2 V at 1.92–1.98 Å, 1 Mn at 2.00 Å, 1 Li at 2.12 Å
O ×4 at 0.6433 0.7691 0.6459; neighbours 2 V at 1.88–2.01 Å, 1 Mn at 2.00 Å, 1 Li at 2.01 Å
Volume 143.8 Å³ per formula unit, formation energy -34.16 eV per formula unit

Sr3In3Ga2
Space group Cmcm (No. 63), 32 atoms in the conventional cell
Cell: a = 4.775 Å, b = 11.575 Å, c = 16.251 Å
Sr ×8 at 0.0000 0.0860 0.8914; neighbours 7 In at 3.36–3.62 Å, 4 Ga at 3.36–3.71 Å, 7 Sr at 3.99–4.78 Å
Sr ×4 at 0.0000 0.3675 0.7500; neighbours 5 In at 3.38–3.51 Å, 4 Ga at 3.50 Å, 8 Sr at 3.99–4.78 Å
In ×4 at 0.5000 0.1609 0.7500; neighbours 2 Ga at 2.83 Å, 7 Sr at 3.38–3.43 Å
In ×8 at 0.0000 0.3754 0.9662; neighbours 3 Ga at 2.81–2.92 Å, 1 In at 3.09 Å, 6 Sr at 3.36–3.62 Å
Ga ×8 at 0.0000 0.2098 0.3979; neighbours 4 In at 2.81–2.92 Å, 6 Sr at 3.36–3.71 Å
Volume 224.6 Å³ per formula unit, formation energy -4.20 eV per formula unit

Crystal structures of Li4VF7 (±8 kJ/mol)

A) F-43m, 139.8 Å³ per formula unit, relative energy 0.0 kJ/mol; a = 8.239 Å
   Li (0.126, 0.374, 0.374): 4 F at 1.77–1.85 Å
   V (0.500, 0.000, 0.000): 6 F at 1.95 Å
   F (0.263, 0.500, 0.500): 2 Li at 1.85 Å, 1 V at 1.95 Å
   F (0.250, 0.250, 0.250): 4 Li at 1.77 Å
B) C2/c, 135.9 Å³ per formula unit, relative energy 76.5 kJ/mol; a = 12.280 Å, b = 8.472 Å, c = 5.354 Å, β = 102.5 °
   Li (0.840, 0.103, 0.156): 4 F at 1.77–2.00 Å
   Li (0.631, 0.060, 0.732): 4 F at 1.80–1.90 Å
   V (0.500, 0.273, 0.250): 5 F at 1.86–1.95 Å
   F (0.899, 0.091, 0.851): 1 V at 1.86 Å, 2 Li at 1.92–2.00 Å
   F (0.592, 0.259, 0.595): 2 Li at 1.83–1.86 Å, 1 V at 1.95 Å
   F (0.693, 0.090, 0.066): 3 Li at 1.77–1.81 Å
   F (0.500, 0.054, 0.250): 1 V at 1.86 Å, 2 Li at 1.90 Å

Mixtures of solids and their lowest-energy products at 0 K

3 VF5 + Re → ReF6 + 3 VF3   -127 ± 9 kcal/mol
GaF3 + Tc: no products of lower energy found
Tm2S3 + Lu2S3: no products of lower energy found
CuO + Zn → Cu + ZnO   -47 ± 1.4 kcal/mol
TmI3 + BiI3: no products of lower energy found
Gd2Se3 + Y2Se3: no products of lower energy found

Crystal structures of MgV8O8F8 (±7 meV/atom)

A) P1, 272.1 Å³ per formula unit, energy above the lowest 31 meV/atom; a = 4.873 Å, b = 5.552 Å, c = 10.135 Å, α = 96.5 °, β = 90.8 °, γ = 92.5 °
   Mg: 3 O at 1.89–1.99 Å, 3 F at 1.91–2.25 Å
   V: 2 to 4 O at 1.86–2.27 Å, 2 to 4 F at 2.00–2.27 Å
   O: 0 to 1 Mg at 1.89–1.99 Å, 3 V at 1.86–2.27 Å
   F: 3 V at 2.00–2.27 Å, 0 to 1 Mg at 1.91–2.25 Å

B) P1, 271.4 Å³ per formula unit, energy above the lowest 49 meV/atom; a = 4.795 Å, b = 5.600 Å, c = 10.149 Å, α = 84.9 °, β = 89.4 °, γ = 89.2 °
   Mg: 3 F at 1.91–2.15 Å, 3 O at 1.96–2.05 Å
   V: 3 O at 1.84–2.11 Å, 3 F at 2.01–2.27 Å, 0 to 1 V at 2.72 Å
   O: 3 V at 1.84–2.11 Å, 0 to 1 Mg at 1.96–2.05 Å
   F: 3 V at 2.01–2.27 Å, 0 to 1 Mg at 1.91–2.15 Å

C) P1, 270.2 Å³ per formula unit, energy above the lowest 12 meV/atom; a = 4.825 Å, b = 5.561 Å, c = 10.138 Å, α = 96.1 °, β = 91.5 °, γ = 92.1 °
   Mg: 2 F at 1.91–1.95 Å, 4 O at 1.98–2.07 Å
   V: 2 to 4 O at 1.86–2.17 Å, 2 to 4 F at 1.94–2.27 Å, 0 to 1 V at 2.84 Å
   O: 3 V at 1.86–2.17 Å, 0 to 1 Mg at 1.98–2.07 Å
   F: 0 to 1 Mg at 1.91–1.95 Å, 3 V at 1.94–2.27 Å

D) P-1, 273.8 Å³ per formula unit, energy above the lowest 29 meV/atom; a = 4.812 Å, b = 5.518 Å, c = 10.384 Å, α = 96.5 °, β = 91.6 °, γ = 91.0 °
   Mg: 2 O at 1.88 Å, 4 F at 2.02–2.15 Å
   V: 3 O at 1.83–2.13 Å, 3 F at 2.00–2.53 Å, 0 to 1 V at 2.76 Å
   O: 3 V at 1.83–2.13 Å, 0 to 1 Mg at 1.88 Å
   F: 0 to 1 Mg at 2.02–2.15 Å, 3 V at 2.00–2.53 Å

E) P1, 272.5 Å³ per formula unit, energy above the lowest 30 meV/atom; a = 4.816 Å, b = 5.590 Å, c = 10.189 Å, α = 95.9 °, β = 90.9 °, γ = 92.5 °
   Mg: 3 O at 1.88–1.97 Å, 3 F at 1.93–2.23 Å
   V: 2 to 4 O at 1.83–2.19 Å, 2 to 4 F at 1.97–2.17 Å
   O: 0 to 1 Mg at 1.88–1.97 Å, 3 V at 1.83–2.19 Å
   F: 3 V at 1.97–2.17 Å, 0 to 1 Mg at 1.93–2.23 Å

F) P-1, 270.0 Å³ per formula unit, energy above the lowest 0 meV/atom; a = 4.755 Å, b = 5.580 Å, c = 10.231 Å, α = 96.0 °, β = 90.4 °, γ = 90.0 °
   Mg: 2 F at 1.91 Å, 4 O at 1.99–2.07 Å
   V: 3 O at 1.84–2.16 Å, 3 F at 1.99–2.33 Å, 0 to 1 V at 2.73–2.80 Å
   O: 3 V at 1.84–2.16 Å, 0 to 1 Mg at 1.99–2.07 Å
   F: 3 V at 1.99–2.33 Å, 0 to 1 Mg at 1.91 Å

Crystal structures of LiV2F7

a) Cc, 115.3 Å³ per formula unit, relative energy 101 meV/atom; a = 7.246 Å, b = 6.317 Å, c = 10.144 Å, β = 96.4 °
   Li: 5 F at 1.91–2.05 Å
   V: 7 F at 1.96–2.02 Å
   F: 0 to 1 Li at 1.91–2.05 Å, 2 V at 1.96–2.02 Å

b) Cc, 128.4 Å³ per formula unit, relative energy 79 meV/atom; a = 7.648 Å, b = 6.745 Å, c = 9.960 Å, β = 91.6 °
   Li: 4 F at 1.81–1.95 Å
   V: 6 F at 1.82–2.06 Å
   F: 1 to 2 V at 1.82–2.06 Å, 0 to 1 Li at 1.81–1.95 Å

c) P2_1/c, 112.6 Å³ per formula unit, relative energy 0 meV/atom; a = 12.652 Å, b = 4.919 Å, c = 7.267 Å, β = 95.1 °
   Li: 5 F at 1.89–2.18 Å
   V: 6 F at 1.86–1.99 Å
   F: 1 to 2 V at 1.86–1.99 Å, 0 to 2 Li at 1.89–2.18 Å

Mixtures of solids and their lowest-energy products at 0 K

4 VF5 + 5 Zr = 4 V + 5 ZrF4   -36.90 ± 0.6 eV
La2S3 + Pu = 2 LaS + PuS   -1.38 ± 0.5 eV

Crystal structures of MgV6O5F19

A) P1, 417.4 Å³ per formula unit, energy above the lowest 17 meV/atom; a = 5.346 Å, b = 5.376 Å, c = 14.743 Å, α = 89.8 °, β = 80.2 °, γ = 88.6 °
   Mg: 4 F at 1.85–1.89 Å
   V: 1 to 2 O at 1.58–2.51 Å, 4 to 5 F at 1.68–2.33 Å
   O: 2 V at 1.58–2.51 Å
   F: 1 to 2 V at 1.68–2.33 Å, 0 to 1 Mg at 1.85–1.89 Å
B) P1, 378.0 Å³ per formula unit, energy above the lowest 0 meV/atom; a = 5.393 Å, b = 5.442 Å, c = 13.151 Å, α = 89.5 °, β = 78.4 °, γ = 88.5 °
   Mg: 6 F at 1.91–2.05 Å
   V: 1 to 2 O at 1.57–2.35 Å, 4 to 5 F at 1.70–2.35 Å
   O: 2 V at 1.57–2.35 Å
   F: 1 to 2 V at 1.70–2.35 Å, 0 to 1 Mg at 1.91–2.05 Å
C) P1, 383.9 Å³ per formula unit, energy above the lowest 13 meV/atom; a = 5.462 Å, b = 5.498 Å, c = 13.053 Å, α = 89.6 °, β = 78.5 °, γ = 88.3 °
   Mg: 6 F at 1.90–2.15 Å
   V: 1 to 2 O at 1.57–2.55 Å, 4 to 5 F at 1.69–2.36 Å
   O: 2 V at 1.57–2.55 Å
   F: 1 to 2 V at 1.69–2.36 Å, 0 to 1 Mg at 1.90–2.15 Å
D) P1, 384.0 Å³ per formula unit, energy above the lowest 44 meV/atom; a = 5.129 Å, b = 5.353 Å, c = 14.202 Å, α = 80.0 °, β = 90.0 °, γ = 89.9 °
   Mg: 4 F at 1.89–2.07 Å, 2 O at 2.11–2.34 Å
   V: 4 to 5 F at 1.69–2.25 Å, 1 to 2 O at 1.59–2.14 Å
   O: 2 V at 1.59–2.14 Å, 0 to 1 Mg at 2.11–2.34 Å
   F: 1 to 2 V at 1.69–2.25 Å, 0 to 1 Mg at 1.89–2.07 Å
E) P1, 417.9 Å³ per formula unit, energy above the lowest 15 meV/atom; a = 5.209 Å, b = 5.308 Å, c = 15.333 Å, α = 89.9 °, β = 80.5 °, γ = 88.2 °
   Mg: 4 F at 1.85–1.89 Å
   V: 1 to 2 O at 1.57–2.38 Å, 4 to 5 F at 1.68–2.32 Å
   O: 2 V at 1.57–2.38 Å
   F: 1 to 2 V at 1.68–2.32 Å, 0 to 1 Mg at 1.85–1.89 Å
F) P1, 395.3 Å³ per formula unit, energy above the lowest 14 meV/atom; a = 5.442 Å, b = 5.451 Å, c = 13.603 Å, α = 101.4 °, β = 90.4 °, γ = 92.1 °
   Mg: 5 F at 1.87–2.12 Å
   V: 1 to 2 O at 1.57–2.50 Å, 4 to 5 F at 1.69–2.36 Å
   O: 2 V at 1.57–2.50 Å
   F: 1 to 2 V at 1.69–2.36 Å, 0 to 1 Mg at 1.87–2.12 Å